## Crystal structures (computed, ±0.05 eV per atom)

### Co2CrGa3Se8
Space group Cm (No. 8), 28 atoms in the conventional cell
Cell: a = 26.587 Å, b = 3.808 Å, c = 6.284 Å, β = 103.59 °
Cr ×2 at 0.8729 0.5000 0.3056
Ga ×2 at 0.9907 0.0000 0.9120
Ga ×2 at 0.5243 0.0000 0.3982
Ga ×2 at 0.8360 0.0000 0.7123
Co ×2 at 0.6416 0.0000 0.8643
Co ×2 at 0.6574 0.5000 0.3709
Se ×2 at 0.7982 0.5000 0.4969
Se ×2 at 0.8254 0.0000 0.0765
Se ×2 at 0.6835 0.5000 0.0438
Se ×2 at 0.6856 0.0000 0.5798
Se ×2 at 0.9471 0.5000 0.1061
Se ×2 at 0.9164 0.0000 0.5707
Se ×2 at 0.5649 0.5000 0.2730
Se ×2 at 0.5445 0.0000 0.7858
Volume 309.2 Å³ per formula unit, formation energy -6.74 eV per formula unit

---

### Ni5Te4Br2O12
Space group C2/c (No. 15), 92 atoms in the conventional cell
Cell: a = 20.078 Å, b = 5.227 Å, c = 16.182 Å, β = 124.82 °
Ni ×8 at 0.5093 0.7177 0.1222
Ni ×8 at 0.4134 0.2839 0.0285
Ni ×4 at 0.5000 0.7454 0.7500
Te ×8 at 0.6217 0.1825 0.1364
Te ×8 at 0.3561 0.7852 0.1201
Br ×8 at 0.2379 0.6941 0.5992
O ×8 at 0.4082 0.6456 0.9820
O ×8 at 0.0687 0.6206 0.5693
O ×8 at 0.4249 0.5074 0.1450
O ×8 at 0.6126 0.8355 0.2504
O ×8 at 0.4370 0.9956 0.6309
O ×8 at 0.5392 0.3316 0.1437
Volume 348.5 Å³ per formula unit, formation energy -26.56 eV per formula unit

---

### MgTi3V5O16
Space group P1 (No. 1), 25 atoms in the conventional cell
Cell: a = 5.782 Å, b = 5.796 Å, c = 9.094 Å, α = 86.73 °, β = 87.67 °, γ = 61.27 °
Mg ×1 at 0.1948 0.1844 0.4447
Ti ×1 at 0.3505 0.8119 0.2055
Ti ×1 at 0.8451 0.3424 0.1903
Ti ×1 at 0.1208 0.1942 0.7545
V ×1 at 0.6690 0.6487 0.4821
V ×1 at 0.8418 0.8433 0.2104
V ×1 at 0.3497 0.3552 0.9864
V ×1 at 0.6554 0.1290 0.7124
V ×1 at 0.1620 0.6748 0.6950
O ×1 at 0.3127 0.8393 0.5995
O ×1 at 0.5273 0.5154 0.3336
O ×1 at 0.6732 0.6782 0.0955
O ×1 at 0.0234 0.0154 0.3159
O ×1 at 0.9824 0.9743 0.8208
O ×1 at 0.8372 0.3181 0.6074
O ×1 at 0.5242 0.9546 0.3408
O ×1 at 0.9679 0.5110 0.3346
O ×1 at 0.1851 0.1800 0.0917
O ×1 at 0.8235 0.8217 0.6041
O ×1 at 0.0291 0.4874 0.8478
O ×1 at 0.4738 0.0398 0.8443
O ×1 at 0.3106 0.3232 0.6072
O ×1 at 0.1809 0.6660 0.1003
O ×1 at 0.4691 0.4727 0.8335
O ×1 at 0.6675 0.1858 0.1004
Volume 266.8 Å³ per formula unit, formation energy -68.74 eV per formula unit

---

### Sr6MgTe8O22
Space group P1 (No. 1), 37 atoms in the conventional cell
Cell: a = 7.509 Å, b = 9.237 Å, c = 9.397 Å, α = 98.49 °, β = 99.43 °, γ = 105.75 °
Sr ×1 at 0.7014 0.8933 0.9691
Sr ×1 at 0.3007 0.1156 0.0372
Sr ×1 at 0.1145 0.6816 0.9144
Sr ×1 at 0.8524 0.3157 0.0556
Sr ×1 at 0.6850 0.3422 0.4553
Sr ×1 at 0.2559 0.6081 0.5390
Mg ×1 at 0.6887 0.6845 0.6140
Te ×1 at 0.0290 0.8841 0.6109
Te ×1 at 0.0533 0.1854 0.3428
Te ×1 at 0.0380 0.2319 0.7602
Te ×1 at 0.9860 0.7599 0.2469
Te ×1 at 0.4927 0.9331 0.2983
Te ×1 at 0.4989 0.0401 0.6889
Te ×1 at 0.4826 0.5375 0.1951
Te ×1 at 0.5540 0.4997 0.8294
O ×1 at 0.0225 0.3537 0.4623
O ×1 at 0.9426 0.6566 0.5651
O ×1 at 0.5386 0.6020 0.3991
O ×1 at 0.5071 0.4620 0.6217
O ×1 at 0.2015 0.9054 0.7914
O ×1 at 0.8044 0.1197 0.2288
O ×1 at 0.3016 0.3018 0.8531
O ×1 at 0.6802 0.6891 0.1474
O ×1 at 0.5931 0.3805 0.1860
O ×1 at 0.3934 0.6205 0.8383
O ×1 at 0.9727 0.4032 0.8340
O ×1 at 0.0032 0.5877 0.1321
O ×1 at 0.5459 0.8475 0.6658
O ×1 at 0.4249 0.1110 0.3223
O ×1 at 0.4174 0.8813 0.0948
O ×1 at 0.5816 0.1063 0.8925
O ×1 at 0.0249 0.8930 0.1177
O ×1 at 0.9733 0.1206 0.9050
O ×1 at 0.7668 0.6730 0.8260
O ×1 at 0.1688 0.2934 0.2140
O ×1 at 0.2709 0.7993 0.3430
O ×1 at 0.7066 0.1535 0.6238
Volume 606.0 Å³ per formula unit, formation energy -74.98 eV per formula unit

---

### Mg16Al12Tl
Space group R3m (No. 160), 87 atoms in the conventional cell
Cell: a = 14.805 Å, c = 9.178 Å
Mg ×9 at 0.2302 0.7698 0.1673
Mg ×3 at 0.3333 0.6667 0.6643
Mg ×9 at 0.2181 0.7819 0.7819
Mg ×9 at 0.4658 0.5342 0.2197
Mg ×18 at 0.6265 0.6538 0.9732
Al ×9 at 0.3959 0.6041 0.9646
Al ×9 at 0.1238 0.8762 0.0614
Al ×18 at 0.6653 0.5191 0.1537
Tl ×3 at 0.3333 0.6667 0.3226
Volume 580.7 Å³ per formula unit, formation energy -0.54 eV per formula unit

---

### AlO3
Space group P2_1/c (No. 14), 32 atoms in the conventional cell
Cell: a = 8.760 Å, b = 5.686 Å, c = 10.213 Å, β = 117.99 °
Al ×4 at 0.6674 0.9920 0.6666
Al ×4 at 0.8338 0.4918 0.8328
O ×4 at 0.7886 0.2640 0.6936
O ×4 at 0.2769 0.7884 0.1870
O ×4 at 0.0595 0.4412 0.9691
O ×4 at 0.5568 0.9423 0.4660
O ×4 at 0.8337 0.7643 0.7390
O ×4 at 0.3390 0.2891 0.2499
Volume 56.2 Å³ per formula unit, formation energy -6.29 eV per formula unit

---

### HgC4AsNSe3
Space group P-1 (No. 2), 40 atoms in the conventional cell
Cell: a = 6.437 Å, b = 8.737 Å, c = 14.348 Å, α = 90.19 °, β = 90.01 °, γ = 90.30 °
Hg ×2 at 0.4297 0.5583 0.6407
Hg ×2 at 0.9287 0.0556 0.8594
As ×2 at 0.8340 0.2505 0.5835
As ×2 at 0.3340 0.7498 0.9168
C ×2 at 0.9502 0.2410 0.4564
C ×2 at 0.4508 0.7414 0.0438
C ×2 at 0.8812 0.3525 0.3776
C ×2 at 0.3821 0.8542 0.1224
C ×2 at 0.1010 0.3127 0.3414
C ×2 at 0.6018 0.8146 0.1587
C ×2 at 0.0966 0.1693 0.3927
C ×2 at 0.5968 0.6703 0.1077
Se ×2 at 0.7253 0.9895 0.6273
Se ×2 at 0.2265 0.4883 0.8717
Se ×2 at 0.7292 0.6049 0.7528
Se ×2 at 0.2280 0.1011 0.7472
Se ×2 at 0.4854 0.2984 0.5443
Se ×2 at 0.9855 0.7973 0.9563
N ×2 at 0.0495 0.3996 0.4328
N ×2 at 0.5506 0.9001 0.0672
Volume 201.7 Å³ per formula unit, formation energy 7.82 eV per formula unit

---

### K2InBiF6
Space group Fm-3m (No. 225), 40 atoms in the conventional cell
Cell: a = 9.485 Å
K ×8 at 0.7500 0.7500 0.7500
In ×4 at 0.5000 0.0000 0.0000
Bi ×4 at 0.5000 0.0000 0.5000
F ×24 at 0.7359 0.5000 0.0000
Volume 213.3 Å³ per formula unit, formation energy -23.39 eV per formula unit
Same arrangement of atoms: Ba2CoUO6, Cs2NaPrBr6, Sr2TiSnO6, Ba2GdPaO6